## Crystal structure (calculated, ±0.05 eV/atom)

### Cd3H28C12N30O2
Space group C2 (No. 5), 150 atoms in the conventional cell
Cell: a = 12.542 Å, b = 15.164 Å, c = 8.138 Å, β = 116.62 °
Cd ×4; neighbours 6 N at 2.29–2.39 Å
Cd ×2; neighbours 2 O at 2.24 Å, 3 N at 2.25–2.37 Å
H ×4; neighbours 1 N at 1.01 Å
H ×4; neighbours 1 O at 0.98 Å
H ×4; neighbours 1 N at 1.02 Å
H ×4; neighbours 1 N at 1.03 Å
H ×4; neighbours 1 N at 1.02 Å
H ×4; neighbours 1 O at 0.99 Å
H ×4; neighbours 1 N at 1.03 Å
H ×4; neighbours 1 N at 1.02 Å
H ×4; neighbours 1 N at 1.01 Å
H ×4; neighbours 1 N at 1.01 Å
H ×4; neighbours 1 N at 1.01 Å
H ×4; neighbours 1 N at 1.02 Å
H ×4; neighbours 1 N at 1.02 Å
H ×4; neighbours 1 N at 1.02 Å
C ×4; neighbours 3 N at 1.33–1.37 Å
C ×4; neighbours 3 N at 1.33–1.39 Å
C ×4; neighbours 3 N at 1.31–1.42 Å
C ×4; neighbours 3 N at 1.32–1.39 Å
C ×4; neighbours 3 N at 1.33–1.39 Å
C ×4; neighbours 3 N at 1.33–1.38 Å
N ×4; neighbours 1 C at 1.33 Å, 1 N at 1.40 Å, 1 Cd at 2.33 Å
N ×4; neighbours 2 H at 1.01 Å, 1 C at 1.37 Å
N ×4; neighbours 2 C at 1.35 Å
N ×4; neighbours 1 C at 1.32 Å, 1 N at 1.39 Å, 1 Cd at 2.35 Å
N ×4; neighbours 1 C at 1.33 Å, 1 N at 1.41 Å, 1 Cd at 2.29 Å
N ×4; neighbours 2 H at 1.01–1.03 Å, 1 C at 1.39 Å
N ×4; neighbours 1 C at 1.31 Å, 1 N at 1.38 Å, 1 Cd at 2.37 Å
N ×4; neighbours 1 C at 1.33 Å, 1 N at 1.41 Å, 1 Cd at 2.34 Å
N ×4; neighbours 2 H at 1.01 Å, 1 C at 1.39 Å
N ×4; neighbours 2 C at 1.35 Å
N ×4; neighbours 2 H at 1.02 Å, 1 C at 1.39 Å
N ×4; neighbours 2 H at 1.02 Å, 1 C at 1.42 Å, 1 Cd at 2.37 Å
N ×4; neighbours 2 H at 1.01 Å, 1 C at 1.38 Å
N ×2; neighbours 2 C at 1.35 Å
N ×2; neighbours 2 C at 1.36 Å, 1 Cd at 2.25 Å
N ×4; neighbours 1 C at 1.33 Å, 1 N at 1.38 Å, 1 Cd at 2.39 Å
O ×4; neighbours 2 H at 0.98 Å, 1 Cd at 2.24 Å
Volume 691.9 Å³ per formula unit, formation energy -0.114 eV/atom